# Lowest-energy products of mixtures of solids, 0 K (computed, machine-learned potential)

3 Hg2Br2 + 2 Tm -> 6 Hg + 2 TmBr3   -10.21 ± 0.3 eV
Sc2Se3 + Pr2Se3: no products of lower energy found
ScF3 + PbF2: no products of lower energy found
2 IrCl3 + 3 Ni -> 2 Ir + 3 NiCl2   -4.39 ± 0.2 eV
AgI + PdI2: no products of lower energy found
BF3 + Co: no products of lower energy found
TbI3 + HgI2: no products of lower energy found
EuS + Cs: no products of lower energy found
NaF + CrF3 -> NaCrF4   -0.35 ± 0.04 eV
6 GeF4 + 4 U -> 3 Ge + Ge3F8 + 4 UF4   -29.00 ± 0.7 eV

AlI3 + 2 PI3 ⟶ AlP2I9
Formation energies (kcal/mol): AlI3 -72.4; PI3 -5.6; AlP2I9 -90.4.
ΔE = 1×(-90.4) − 1×(-72.4) − 2×(-5.6) ≈ -7 ± 2 kcal/mol

AsBr3 + GeBr4: no products of lower energy found

PdS + MoS2: no products of lower energy found

CaSe + Bi: no products of lower energy found

2 CdO + Ti = 2 Cd + TiO2   -435 ± 10 kJ/mol
BiI3 + LuI3: no products of lower energy found
USe3 + MoSe2: no products of lower energy found
2 Pm2O3 + 9 WO2 = 3 W + 2 Pm2W3O12   -160 ± 70 kJ/mol

Sc2Se3 + Ir: no products of lower energy found
RhF3 + VF5: no products of lower energy found
Np2Se5 + 2 Zn ⟶ Np2Se3 + 2 ZnSe   -276 ± 30 kJ/mol
CdCl2 + HgCl2: no products of lower energy found
GeO2 + 2 Be ⟶ Ge + 2 BeO   -641 ± 10 kJ/mol
SiCl4 + HfCl4: no products of lower energy found
PuTe2 + PbTe: no products of lower energy found
Al2S3 + Tc: no products of lower energy found

Dy2Se3 + Tm → 2 DySe + TmSe   -134 ± 20 kJ/mol
2 SbCl3 + 3 Cd → 2 Sb + 3 CdCl2   -401 ± 20 kJ/mol
3 ReF7 + 7 Fe → 3 Re + 7 FeF3   -2515 ± 60 kJ/mol
Na2Se + Tb → 2 Na + TbSe   -30 ± 15 kJ/mol
TlBr + 2 PbBr2 → TlPb2Br5   -18 ± 6 kJ/mol
MoCl6 + NbCl5: no products of lower energy found

Na2Se + Rh2Se3: no products of lower energy found
3 LaN + 2 BN -> La3B2N5   −0.94 ± 0.3 eV